## Polymorphs of EuCu (computed, ±7 meV/atom)

A) Pm-3m, 48.9 Å³ per formula unit, relative energy 66 meV/atom
   Eu: 8 Cu at 3.17 Å, 6 Eu at 3.66 Å
   Cu: 8 Eu at 3.17 Å

B) Pnma, 52.1 Å³ per formula unit, relative energy 0 meV/atom
   Eu: 7 Cu at 3.10–3.35 Å, 10 Eu at 3.88–4.36 Å
   Cu: 2 Cu at 2.56 Å, 7 Eu at 3.10–3.35 Å